# Crystal structures (computed, ±3 kJ/mol per atom)

### Zn2SnSbO6
Space group P1 (No. 1), 20 atoms in the conventional cell
Cell: a = 5.283 Å, b = 5.437 Å, c = 7.717 Å, α = 87.81 °, β = 89.43 °, γ = 89.89 °
Zn ×1 at 0.4964 0.5221 0.7206; neighbours 6 O at 1.98–2.32 Å
Zn ×1 at 0.5032 0.4751 0.2195; neighbours 6 O at 2.01–2.25 Å
Zn ×1 at 0.0001 0.0097 0.7290; neighbours 5 O at 1.98–2.31 Å
Zn ×1 at 0.0028 0.9766 0.2141; neighbours 6 O at 2.03–2.34 Å
Sn ×1 at 0.5020 0.9738 0.4924; neighbours 6 O at 2.01–2.18 Å
Sn ×1 at 0.5091 0.0377 0.9948; neighbours 6 O at 1.97–2.20 Å
Sb ×1 at 0.9970 0.4605 0.4919; neighbours 6 O at 1.97–2.03 Å
Sb ×1 at 0.9922 0.5308 0.9813; neighbours 6 O at 2.02–2.37 Å
O ×1 at 0.6608 0.6250 0.4481; neighbours 1 Sb at 2.01 Å, 1 Sn at 2.11 Å, 2 Zn at 2.15–2.32 Å
O ×1 at 0.7974 0.2473 0.0945; neighbours 1 Sb at 2.02 Å, 2 Zn at 2.03–2.22 Å, 1 Sn at 2.08 Å
O ×1 at 0.3794 0.3923 0.9512; neighbours 2 Zn at 1.98–2.24 Å, 1 Sn at 2.06 Å, 1 Sb at 2.19 Å
O ×1 at 0.1881 0.7468 0.5883; neighbours 1 Sb at 2.03 Å, 2 Zn at 2.07–2.26 Å, 1 Sn at 2.18 Å
O ×1 at 0.8509 0.1299 0.4328; neighbours 1 Sb at 2.03 Å, 1 Zn at 2.07 Å, 1 Sn at 2.07 Å
O ×1 at 0.1573 0.9330 0.9565; neighbours 1 Sn at 1.97 Å, 2 Zn at 1.98–2.16 Å, 1 Sb at 2.36 Å
O ×1 at 0.1307 0.5681 0.2618; neighbours 2 Sb at 1.97–2.31 Å, 2 Zn at 2.06–2.34 Å
O ×1 at 0.6996 0.7581 0.1092; neighbours 1 Sn at 2.00 Å, 2 Zn at 2.01–2.18 Å, 1 Sb at 2.22 Å
O ×1 at 0.6258 0.9004 0.7486; neighbours 2 Zn at 2.07–2.19 Å, 2 Sn at 2.11–2.15 Å
O ×1 at 0.2930 0.2608 0.5863; neighbours 1 Sb at 2.03 Å, 1 Sn at 2.06 Å, 2 Zn at 2.10–2.31 Å
O ×1 at 0.8479 0.3671 0.7193; neighbours 2 Sb at 1.97–2.37 Å, 2 Zn at 2.04–2.10 Å
O ×1 at 0.3661 0.0850 0.2597; neighbours 2 Sn at 2.01–2.20 Å, 2 Zn at 2.05–2.25 Å
Volume 110.7 Å³ per formula unit, formation energy -1628 kJ/mol

---

### Sr2Sb2O7
Space group Imma (No. 74), 44 atoms in the conventional cell
Cell: a = 7.432 Å, b = 10.331 Å, c = 7.666 Å
Sr ×4 at 0.7500 0.7500 0.2500; neighbours 8 O at 2.49–2.82 Å
Sr ×4 at 0.0000 0.5000 0.0000; neighbours 8 O at 2.36–2.84 Å
Sb ×4 at 0.7500 0.7500 0.7500; neighbours 6 O at 1.97–2.00 Å
Sb ×4 at 0.0000 0.5000 0.5000; neighbours 6 O at 1.92–2.02 Å
O ×16 at 0.7031 0.8812 0.9304; neighbours 2 Sb at 1.97–2.02 Å, 2 Sr at 2.58–2.82 Å
O ×4 at 0.0000 0.2500 0.1533; neighbours 2 Sb at 2.00 Å, 2 Sr at 2.84 Å
O ×8 at 0.5000 0.9087 0.2181; neighbours 1 Sb at 1.92 Å, 3 Sr at 2.36–2.49 Å
Volume 147.2 Å³ per formula unit, formation energy -2587 kJ/mol

---

### Sr4Sb2O
Space group I4/mmm (No. 139), 14 atoms in the conventional cell
Cell: a = 4.938 Å, c = 17.136 Å
Sr ×4 at 0.5000 0.5000 0.3320; neighbours 1 O at 2.88 Å, 5 Sb at 3.34–3.53 Å
Sr ×4 at 0.5000 0.0000 0.5000; neighbours 2 O at 2.47 Å, 4 Sb at 3.41 Å
Sb ×4 at 0.0000 0.0000 0.3627; neighbours 9 Sr at 3.34–3.53 Å
O ×2 at 0.5000 0.5000 0.5000; neighbours 6 Sr at 2.47–2.88 Å
Volume 208.9 Å³ per formula unit, formation energy -1227 kJ/mol
Same arrangement of atoms: K2MgF4, Eu4Sb2O, Cs2YbH4, Cs2CaH4

---

### SrSbO3
Space group Pm-3m (No. 221), 5 atoms in the conventional cell
Cell: a = 4.154 Å
Sr ×1 at 0.0000 0.0000 0.0000; neighbours 12 O at 2.94 Å
Sb ×1 at 0.5000 0.5000 0.5000; neighbours 6 O at 2.08 Å
O ×3 at 0.5000 0.5000 0.0000; neighbours 2 Sb at 2.08 Å, 4 Sr at 2.94 Å
Volume 71.7 Å³ per formula unit, formation energy -1048 kJ/mol
Same arrangement of atoms: LiSiO3, PbFeO3, GdZrO3, KTaO3